## Relaxed crystal structure (calculated, ±0.03 eV/atom)

### AlO3F3
Space group P1 (No. 1), 7 atoms in the conventional cell
Cell: a = 2.898 Å, b = 3.571 Å, c = 7.829 Å, α = 89.69 °, β = 83.18 °, γ = 89.98 °
Al ×1 at 0.7813 0.6900 0.2182
O ×1 at 0.6352 0.3086 0.6541
O ×1 at 0.9267 0.3058 0.7854
O ×1 at 0.2812 0.0622 0.7192
F ×1 at 0.2341 0.6883 0.3655
F ×1 at 0.3285 0.6916 0.0710
F ×1 at 0.7813 0.1900 0.2182
Volume 80.5 Å³ per formula unit, formation energy -1.947 eV/atom